## Crystal structures (computed, machine-learned potential, ±0.05 eV/atom)

### InSb
Space group Pmmn (No. 59), 4 atoms in the conventional cell, origin choice 2
Cell: a = 5.789 Å, b = 5.814 Å, c = 3.174 Å
In ×2 at 0.7500 0.7500 0.5090
Sb ×2 at 0.7500 0.2500 0.7607
Volume 53.4 Å³ per formula unit, formation energy -0.025 eV/atom

### NaH5CP2O6
Space group P2_1/c (No. 14), 60 atoms in the conventional cell
Cell: a = 7.968 Å, b = 8.096 Å, c = 11.412 Å, β = 123.09 °
Na ×2 at 0.0000 0.5000 0.0000
Na ×2 at 0.5000 0.5000 0.5000
P ×4 at 0.9801 0.3728 0.6772
P ×4 at 0.4004 0.2628 0.7439
H ×4 at 0.0802 0.2039 0.8502
H ×4 at 0.7312 0.2353 0.5015
H ×4 at 0.6078 0.4446 0.7590
H ×4 at 0.2799 0.5218 0.7695
H ×4 at 0.1723 0.4660 0.5926
C ×4 at 0.2113 0.4200 0.6946
O ×4 at 0.0239 0.3188 0.8227
O ×4 at 0.8846 0.2244 0.5739
O ×4 at 0.8466 0.5204 0.6256
O ×4 at 0.3061 0.1107 0.6577
O ×4 at 0.5179 0.2387 0.9000
O ×4 at 0.5395 0.3437 0.7005
Volume 154.2 Å³ per formula unit, formation energy -1.567 eV/atom

---

## Crystal structures (±0.05 eV per atom)

Pr3IrBr3
Space group I4_132 (No. 214), 56 atoms in the conventional cell
Cell: a = 11.833 Å
Pr ×24; neighbours 4 Br at 3.09–3.12 Å
Ir ×8
Br ×24; neighbours 4 Pr at 3.09–3.12 Å
Volume 207.1 Å³ per formula unit, formation energy -10.87 eV per formula unit

NpMoO3
Space group Pm-3m (No. 221), 5 atoms in the conventional cell
Cell: a = 3.968 Å
Np ×1; neighbours 12 O at 2.81 Å
Mo ×1; neighbours 6 O at 1.98 Å
O ×3; neighbours 2 Mo at 1.98 Å, 4 Np at 2.81 Å
Volume 62.5 Å³ per formula unit, formation energy -11.21 eV per formula unit

MnTc2Si
Space group Fm-3m (No. 225), 16 atoms in the conventional cell
Cell: a = 5.921 Å
Mn ×4; neighbours 8 Tc at 2.56 Å, 6 Si at 2.96 Å
Si ×4; neighbours 8 Tc at 2.56 Å, 6 Mn at 2.96 Å
Tc ×8; neighbours 4 Si at 2.56 Å, 4 Mn at 2.56 Å, 6 Tc at 2.96 Å
Volume 51.9 Å³ per formula unit, formation energy -1.49 eV per formula unit

Li4FeSi3O9
Space group C2 (No. 5), 68 atoms in the conventional cell
Cell: a = 7.373 Å, b = 9.991 Å, c = 9.927 Å, β = 91.71 °
Li ×4; neighbours 4 O at 1.97–2.02 Å
Li ×4; neighbours 5 O at 1.90–2.42 Å
Li ×2; neighbours 1 O at 1.98 Å
Li ×2; neighbours 4 O at 1.91–2.09 Å
Li ×2; neighbours 5 O at 2.00–2.40 Å
Li ×2; neighbours 4 O at 1.91–2.42 Å
Fe ×4; neighbours 5 O at 1.93–2.28 Å
Si ×4; neighbours 4 O at 1.58–1.66 Å
Si ×4; neighbours 4 O at 1.59–1.68 Å
Si ×4; neighbours 4 O at 1.59–1.67 Å
O ×4; neighbours 1 Si at 1.58 Å, 1 Fe at 1.93 Å, 2 Li at 2.02–2.42 Å
O ×4; neighbours 2 Si at 1.66 Å, 1 Li at 2.09 Å
O ×4; neighbours 1 Si at 1.59 Å, 2 Li at 1.91–1.97 Å, 1 Fe at 2.20 Å
O ×4; neighbours 1 Si at 1.59 Å, 1 Li at 1.91 Å, 1 Fe at 2.04 Å
O ×4; neighbours 1 Si at 1.59 Å, 3 Li at 1.98–2.00 Å
O ×4; neighbours 1 Si at 1.60 Å, 2 Li at 1.90–2.02 Å, 1 Fe at 2.28 Å
O ×4; neighbours 2 Si at 1.65–1.67 Å, 1 Li at 2.03 Å
O ×4; neighbours 1 Si at 1.60 Å, 2 Li at 2.01–2.20 Å, 1 Fe at 2.02 Å
O ×2; neighbours 2 Si at 1.68 Å, 1 Li at 1.98 Å
O ×2; neighbours 2 Si at 1.67 Å, 3 Li at 2.40–2.42 Å
Volume 182.7 Å³ per formula unit, formation energy -45.47 eV per formula unit

Pr4B3O10F
Space group P-1 (No. 2), 36 atoms in the conventional cell
Cell: a = 6.539 Å, b = 8.674 Å, c = 8.735 Å, α = 106.08 °, β = 106.10 °, γ = 106.75 °
Pr ×2; neighbours 9 O at 2.31–2.81 Å
Pr ×2; neighbours 7 O at 2.37–2.91 Å, 2 F at 2.50–2.56 Å
Pr ×2; neighbours 8 O at 2.34–2.96 Å, 1 F at 2.52 Å
Pr ×2; neighbours 9 O at 2.39–2.97 Å, 1 F at 2.48 Å
B ×2; neighbours 3 O at 1.37 Å
B ×2; neighbours 3 O at 1.37 Å
B ×2; neighbours 4 O at 1.45–1.51 Å
O ×2; neighbours 1 B at 1.38 Å, 4 Pr at 2.45–2.92 Å
O ×2; neighbours 1 B at 1.45 Å, 3 Pr at 2.31–2.80 Å
O ×2; neighbours 1 B at 1.37 Å, 3 Pr at 2.40–2.51 Å
O ×2; neighbours 1 B at 1.47 Å, 3 Pr at 2.34–2.42 Å
O ×2; neighbours 1 B at 1.50 Å, 3 Pr at 2.37–2.50 Å
O ×2; neighbours 1 B at 1.38 Å, 4 Pr at 2.52–2.97 Å
O ×2; neighbours 1 B at 1.37 Å, 3 Pr at 2.42–2.61 Å
O ×2; neighbours 1 B at 1.38 Å, 4 Pr at 2.51–2.96 Å
O ×2; neighbours 1 B at 1.51 Å, 3 Pr at 2.38 Å
O ×2; neighbours 1 B at 1.37 Å, 3 Pr at 2.38–2.92 Å
F ×2; neighbours 4 Pr at 2.48–2.56 Å
Volume 210.1 Å³ per formula unit, formation energy -63.23 eV per formula unit

TeN2
Space group I4_1/amd (No. 141), 12 atoms in the conventional cell
Cell: a = 3.951 Å, c = 9.957 Å
Te ×4; neighbours 6 N at 2.00–2.03 Å
N ×8; neighbours 3 Te at 2.00–2.03 Å
Volume 38.9 Å³ per formula unit, formation energy 4.22 eV per formula unit

Ba2IrN3
Space group P2_1/c (No. 14), 24 atoms in the conventional cell
Cell: a = 6.546 Å, b = 13.283 Å, c = 5.803 Å, β = 115.09 °
Ba ×4; neighbours 7 N at 2.84–3.30 Å
Ba ×4; neighbours 7 N at 2.64–3.40 Å
Ir ×4; neighbours 4 N at 1.85–2.01 Å
N ×4; neighbours 2 Ir at 1.88–2.01 Å, 4 Ba at 2.64–3.40 Å
N ×4; neighbours 1 Ir at 1.96 Å, 5 Ba at 2.64–2.95 Å
N ×4; neighbours 1 Ir at 1.85 Å, 5 Ba at 2.84–2.99 Å
Volume 114.2 Å³ per formula unit, formation energy -1.13 eV per formula unit

Li4Co2MnO7
Space group P-1 (No. 2), 28 atoms in the conventional cell
Cell: a = 4.844 Å, b = 5.702 Å, c = 8.505 Å, α = 91.09 °, β = 95.33 °, γ = 106.69 °
Li ×2; neighbours 6 O at 1.97–2.12 Å
Li ×2; neighbours 6 O at 1.95–2.21 Å
Li ×1; neighbours 6 O at 2.08–2.11 Å
Li ×2; neighbours 6 O at 1.99–2.21 Å
Li ×1; neighbours 6 O at 2.01–2.03 Å
Mn ×2; neighbours 6 O at 1.84–1.96 Å
Co ×2; neighbours 6 O at 1.88–1.96 Å
Co ×2; neighbours 6 O at 1.90–1.92 Å
O ×2; neighbours 1 Mn at 1.85 Å, 1 Co at 1.93 Å, 4 Li at 1.97–2.09 Å
O ×2; neighbours 2 Co at 1.90 Å, 1 Mn at 1.96 Å, 3 Li at 2.06–2.21 Å
O ×2; neighbours 1 Mn at 1.91 Å, 2 Co at 1.92–1.96 Å, 3 Li at 2.08 Å
O ×2; neighbours 1 Mn at 1.90 Å, 2 Co at 1.92–1.96 Å, 3 Li at 2.05–2.15 Å
O ×2; neighbours 2 Co at 1.90 Å, 1 Mn at 1.96 Å, 3 Li at 2.11–2.21 Å
O ×2; neighbours 1 Mn at 1.84 Å, 1 Co at 1.92 Å, 4 Li at 2.02–2.08 Å
O ×2; neighbours 2 Co at 1.88 Å, 4 Li at 1.95–2.11 Å
Volume 111.9 Å³ per formula unit, formation energy -27.05 eV per formula unit